Crystal structure (computed, ±0.03 eV per atom)

### ScP2O2
Space group P1 (No. 1), 20 atoms in the conventional cell
Cell: a = 5.899 Å, b = 7.406 Å, c = 8.143 Å, α = 81.44 °, β = 68.81 °, γ = 66.61 °
Sc ×1 at 0.4120 0.4858 0.8581; neighbours 4 O at 2.11–2.24 Å
Sc ×1 at 0.0165 0.9849 0.6424; neighbours 4 O at 2.11–2.23 Å
Sc ×1 at 0.7565 0.5141 0.1404; neighbours 4 O at 2.11–2.23 Å
Sc ×1 at 0.6424 0.0152 0.3590; neighbours 4 O at 2.11–2.23 Å
P ×1 at 0.0381 0.3676 0.4117; neighbours 1 O at 1.64 Å, 2 P at 2.20–2.25 Å
P ×1 at 0.4957 0.7012 0.4815; neighbours 1 O at 1.67 Å, 1 P at 2.20 Å
P ×1 at 0.9536 0.7988 0.9843; neighbours 1 O at 1.67 Å, 1 P at 2.20 Å
P ×1 at 0.2056 0.8665 0.0890; neighbours 1 O at 1.64 Å, 2 P at 2.20–2.25 Å
P ×1 at 0.7325 0.2009 0.0172; neighbours 1 O at 1.67 Å, 1 P at 2.20 Å
P ×1 at 0.1568 0.1331 0.9121; neighbours 1 O at 1.64 Å, 2 P at 2.20–2.25 Å
P ×1 at 0.8150 0.6323 0.5875; neighbours 1 O at 1.64 Å, 2 P at 2.20–2.25 Å
P ×1 at 0.6818 0.2988 0.5172; neighbours 1 O at 1.67 Å, 1 P at 2.20 Å
O ×1 at 0.2369 0.1726 0.4822; neighbours 1 P at 1.64 Å, 2 Sc at 2.12–2.23 Å
O ×1 at 0.2714 0.6924 0.6759; neighbours 1 P at 1.67 Å, 2 Sc at 2.11–2.14 Å
O ×1 at 0.7195 0.8061 0.1772; neighbours 1 P at 1.67 Å, 2 Sc at 2.11–2.14 Å
O ×1 at 0.4745 0.6729 0.0165; neighbours 1 P at 1.64 Å, 2 Sc at 2.12–2.24 Å
O ×1 at 0.6998 0.1925 0.8238; neighbours 1 P at 1.67 Å, 2 Sc at 2.11–2.14 Å
O ×1 at 0.1614 0.3286 0.9806; neighbours 1 P at 1.64 Å, 2 Sc at 2.12–2.23 Å
O ×1 at 0.8873 0.8288 0.5202; neighbours 1 P at 1.64 Å, 2 Sc at 2.12–2.23 Å
O ×1 at 0.6427 0.3069 0.3230; neighbours 1 P at 1.67 Å, 2 Sc at 2.11–2.14 Å
Volume 76.1 Å³ per formula unit, formation energy -8.71 eV per formula unit